# Relaxed crystal structure (calculated, machine-learned potential, ±5 kJ/mol per atom)

### AlAs
Space group Fm-3m (No. 225), 8 atoms in the conventional cell
Cell: a = 5.234 Å
Al ×4; neighbours 6 As at 2.62 Å
As ×4; neighbours 6 Al at 2.62 Å
Volume 35.9 Å³ per formula unit, formation energy -60 kJ/mol